Crystal structures (calculated, ±0.05 eV/atom)

### IrBiTe
Space group F-43m (No. 216), 12 atoms in the conventional cell
Cell: a = 6.814 Å
Bi ×4 at 0.5000 0.0000 0.5000; neighbours 4 Ir at 2.95 Å, 4 Te at 2.95 Å
Te ×4 at 0.2500 0.2500 0.2500; neighbours 4 Bi at 2.95 Å, 6 Ir at 3.41 Å
Ir ×4 at 0.2500 0.7500 0.2500; neighbours 4 Bi at 2.95 Å, 6 Te at 3.41 Å
Volume 79.1 Å³ per formula unit, formation energy 1.132 eV/atom

### K3Bi
Space group Fm-3m (No. 225), 16 atoms in the conventional cell
Cell: a = 8.535 Å
K ×8 at 0.7500 0.7500 0.2500; neighbours 10 K at 3.70–4.27 Å, 4 Bi at 3.70 Å
K ×4 at 0.0000 0.5000 0.0000; neighbours 8 K at 3.70 Å, 6 Bi at 4.27 Å
Bi ×4 at 0.5000 0.0000 0.5000; neighbours 14 K at 3.70–4.27 Å
Volume 155.4 Å³ per formula unit, formation energy -0.448 eV/atom

### K4Bi
Space group P2_1/m (No. 11), 10 atoms in the conventional cell
Cell: a = 8.714 Å, b = 6.010 Å, c = 10.075 Å, β = 109.14 °
K ×2 at 0.9849 0.7500 0.1473; neighbours 1 Bi at 3.61 Å, 10 K at 4.04–4.69 Å
K ×2 at 0.8866 0.2500 0.4294; neighbours 3 Bi at 3.57–3.95 Å, 10 K at 3.62–4.90 Å
K ×2 at 0.4093 0.2500 0.3556; neighbours 3 Bi at 3.71–3.89 Å, 11 K at 3.98–4.95 Å
K ×2 at 0.6313 0.2500 0.0446; neighbours 3 Bi at 3.61–3.92 Å, 9 K at 3.70–4.95 Å
Bi ×2 at 0.6662 0.7500 0.3027; neighbours 10 K at 3.57–3.95 Å
Volume 249.2 Å³ per formula unit, formation energy -0.315 eV/atom

### K3Bi2
Space group C2/c (No. 15), 20 atoms in the conventional cell
Cell: a = 9.277 Å, b = 9.648 Å, c = 9.228 Å, β = 105.19 °
K ×8 at 0.2069 0.4464 0.9858; neighbours 6 Bi at 3.57–3.97 Å, 9 K at 3.72–4.99 Å
K ×4 at 0.0000 0.8469 0.7500; neighbours 6 Bi at 3.64–3.91 Å, 8 K at 3.72–4.60 Å
Bi ×8 at 0.1073 0.2203 0.6522; neighbours 1 Bi at 3.02 Å, 9 K at 3.57–3.97 Å
Volume 199.2 Å³ per formula unit, formation energy -0.452 eV/atom


Crystal structures (±5 kJ/mol per atom)

### K3Bi
Space group P6_3cm (No. 185), 24 atoms in the conventional cell
Cell: a = 10.587 Å, c = 10.856 Å
K ×2 at 0.0000 0.0000 0.8016; neighbours 3 Bi at 3.54 Å, 9 K at 3.97–4.40 Å
K ×4 at 0.6667 0.3333 0.2221; neighbours 3 Bi at 3.56 Å, 9 K at 4.00–4.73 Å
K ×6 at 0.2998 0.2998 0.0824; neighbours 4 Bi at 3.62–4.32 Å, 8 K at 3.71–4.40 Å
K ×6 at 0.3622 0.3622 0.4185; neighbours 4 Bi at 3.62–4.10 Å, 9 K at 3.71–4.73 Å
Bi ×6 at 0.6699 0.6699 0.2504; neighbours 11 K at 3.54–4.32 Å
Volume 175.6 Å³ per formula unit, formation energy -180 kJ/mol

---

### K3Bi
Space group P6_3/mmc (No. 194), 8 atoms in the conventional cell
Cell: a = 6.105 Å, c = 10.866 Å
K ×4 at 0.3333 0.6667 0.9192; neighbours 4 Bi at 3.59–3.98 Å, 10 K at 3.68–5.03 Å
K ×2 at 0.0000 0.0000 0.2500; neighbours 3 Bi at 3.52 Å, 12 K at 3.98–5.03 Å
Bi ×2 at 0.6667 0.3333 0.7500; neighbours 11 K at 3.52–3.98 Å
Volume 175.4 Å³ per formula unit, formation energy -180 kJ/mol

---

### KLaTbBiO6
Space group F-43m (No. 216), 40 atoms in the conventional cell
Cell: a = 8.456 Å
K ×4 at 0.2500 0.2500 0.7500; neighbours 12 O at 2.99 Å
La ×4 at 0.7500 0.7500 0.2500; neighbours 12 O at 2.99 Å
Tb ×4 at 0.0000 0.5000 0.0000; neighbours 6 O at 2.18 Å
Bi ×4 at 0.0000 0.5000 0.5000; neighbours 6 O at 2.04 Å
O ×24 at 0.0000 0.5000 0.2582; neighbours 1 Bi at 2.04 Å, 1 Tb at 2.18 Å, 2 K at 2.99 Å, 2 La at 2.99 Å
Volume 151.1 Å³ per formula unit, formation energy -2314 kJ/mol

---

### KLaTbBiO6
Space group P4_2nm (No. 102), 40 atoms in the conventional cell
Cell: a = 8.486 Å, c = 8.329 Å
K ×4 at 0.0000 0.5000 0.4954; neighbours 12 O at 2.73–3.38 Å
La ×2 at 0.0000 0.0000 0.0605; neighbours 8 O at 2.42–2.74 Å
La ×2 at 0.5000 0.5000 0.0048; neighbours 8 O at 2.56–2.63 Å
Tb ×4 at 0.7439 0.7439 0.2545; neighbours 6 O at 2.21–2.31 Å
Bi ×4 at 0.2471 0.2471 0.7513; neighbours 6 O at 2.07–2.12 Å
O ×8 at 0.7408 0.4901 0.1897; neighbours 1 Bi at 2.08 Å, 1 Tb at 2.22 Å, 1 La at 2.56 Å, 2 K at 2.73–3.37 Å
O ×8 at 0.7291 0.5076 0.7929; neighbours 1 Bi at 2.12 Å, 1 Tb at 2.27 Å, 2 La at 2.63–2.74 Å, 2 K at 2.85–3.38 Å
O ×4 at 0.8008 0.8008 0.9897; neighbours 1 Bi at 2.07 Å, 1 Tb at 2.31 Å, 1 La at 2.46 Å, 2 K at 3.06 Å
O ×4 at 0.1990 0.8010 0.0113; neighbours 1 Bi at 2.10 Å, 1 Tb at 2.21 Å, 1 La at 2.42 Å, 2 K at 3.06 Å
Volume 149.9 Å³ per formula unit, formation energy -2478 kJ/mol

---

### KLaYBiO6
Space group F-43m (No. 216), 40 atoms in the conventional cell
Cell: a = 8.410 Å
K ×4 at 0.0000 0.5000 0.0000; neighbours 12 O at 2.97 Å
La ×4 at 0.5000 0.5000 0.0000; neighbours 12 O at 2.97 Å
Y ×4 at 0.7500 0.7500 0.7500; neighbours 6 O at 2.16 Å
Bi ×4 at 0.2500 0.2500 0.2500; neighbours 6 O at 2.04 Å
O ×24 at 0.4927 0.2500 0.2500; neighbours 1 Bi at 2.04 Å, 1 Y at 2.16 Å, 2 K at 2.97 Å, 2 La at 2.97 Å
Volume 148.7 Å³ per formula unit, formation energy -2356 kJ/mol

---

### KLi6BiO6
Space group P-1 (No. 2), 14 atoms in the conventional cell
Cell: a = 5.180 Å, b = 5.565 Å, c = 5.995 Å, α = 79.91 °, β = 78.99 °, γ = 64.49 °
K ×1 at 0.0000 0.5000 0.5000; neighbours 6 O at 2.51–2.82 Å
Li ×2 at 0.5510 0.6778 0.8443; neighbours 4 O at 1.90–2.07 Å
Li ×2 at 0.2456 0.3734 0.8644; neighbours 4 O at 1.91–2.16 Å
Li ×2 at 0.3260 0.9548 0.3664; neighbours 4 O at 1.96–2.15 Å
Bi ×1 at 0.0000 0.0000 0.0000; neighbours 6 O at 2.09–2.14 Å
O ×2 at 0.9191 0.7358 0.8436; neighbours 4 Li at 1.91–2.07 Å, 1 Bi at 2.09 Å, 1 K at 2.51 Å
O ×2 at 0.3479 0.6925 0.1653; neighbours 4 Li at 1.90–2.01 Å, 1 Bi at 2.14 Å, 1 K at 2.82 Å
O ×2 at 0.7037 0.9720 0.2872; neighbours 4 Li at 1.95–2.16 Å, 1 Bi at 2.11 Å, 1 K at 2.64 Å
Volume 152.2 Å³ per formula unit, formation energy -2380 kJ/mol